## Crystal structures (calculated, from a machine-learned potential, ±0.05 eV/atom)

NaMg16Al12
Space group R3m (No. 160), 87 atoms in the conventional cell
Cell: a = 14.932 Å, c = 9.017 Å
Na ×3 at 0.3333 0.6667 0.0289; neighbours 7 Mg at 3.02–3.53 Å, 9 Al at 3.19–3.40 Å
Mg ×9 at 0.7808 0.5615 0.2174; neighbours 5 Mg at 3.04–3.49 Å, 6 Al at 3.06–3.10 Å
Mg ×3 at 0.0000 0.0000 0.0030; neighbours 3 Mg at 3.14 Å, 12 Al at 3.19–3.22 Å, 1 Na at 3.24 Å
Mg ×9 at 0.5335 0.0670 0.7812; neighbours 5 Al at 2.89–3.15 Å, 7 Mg at 3.04–3.19 Å, 1 Na at 3.53 Å
Mg ×9 at 0.4402 0.8805 0.1648; neighbours 5 Al at 2.85–3.17 Å, 1 Na at 3.02 Å, 7 Mg at 3.13–3.49 Å
Mg ×18 at 0.7023 0.6935 0.6933; neighbours 5 Al at 2.89–3.20 Å, 7 Mg at 3.05–3.15 Å
Al ×9 at 0.9381 0.8763 0.6946; neighbours 3 Al at 2.67–2.77 Å, 8 Mg at 2.89–3.21 Å, 1 Na at 3.40 Å
Al ×9 at 0.8777 0.7555 0.9352; neighbours 3 Al at 2.67–2.75 Å, 8 Mg at 2.85–3.22 Å
Al ×18 at 0.6686 0.5185 0.5158; neighbours 3 Al at 2.71–2.79 Å, 7 Mg at 2.89–3.19 Å, 1 Na at 3.19 Å
Volume 580.4 Å³ per formula unit, formation energy -0.026 eV/atom

LuPd2Ge
Space group Pnma (No. 62), 16 atoms in the conventional cell
Cell: a = 7.193 Å, b = 7.012 Å, c = 5.466 Å
Lu ×4 at 0.9721 0.7500 0.3561; neighbours 5 Ge at 2.93–3.75 Å, 10 Pd at 2.97–3.54 Å, 4 Lu at 3.78–3.86 Å
Ge ×4 at 0.6185 0.7500 0.6432; neighbours 6 Pd at 2.48–2.60 Å, 5 Lu at 2.93–3.75 Å
Pd ×8 at 0.8161 0.5508 0.9140; neighbours 3 Ge at 2.48–2.60 Å, 4 Pd at 2.79–2.98 Å, 5 Lu at 2.97–3.54 Å
Volume 68.9 Å³ per formula unit, formation energy -0.966 eV/atom

Li2VB5O10
Space group P2_1/c (No. 14), 72 atoms in the conventional cell
Cell: a = 7.091 Å, b = 15.170 Å, c = 7.112 Å, β = 90.55 °
Li ×4 at 0.9090 0.8331 0.4901; neighbours 4 O at 1.92–2.00 Å
Li ×4 at 0.6877 0.0755 0.9061; neighbours 4 O at 1.96–2.04 Å
V ×4 at 0.8540 0.8759 0.9623; neighbours 4 O at 1.87–1.90 Å
B ×4 at 0.8017 0.9734 0.5886; neighbours 3 O at 1.35–1.40 Å
B ×4 at 0.7772 0.2240 0.9786; neighbours 3 O at 1.35–1.40 Å
B ×4 at 0.7527 0.4944 0.7611; neighbours 3 O at 1.34–1.39 Å
B ×4 at 0.6770 0.3805 0.9968; neighbours 4 O at 1.44–1.50 Å
B ×4 at 0.5519 0.7398 0.9950; neighbours 3 O at 1.34–1.40 Å
O ×4 at 0.9017 0.1572 0.9590; neighbours 1 B at 1.35 Å, 1 V at 1.88 Å, 1 Li at 1.99 Å
O ×4 at 0.8583 0.9099 0.7093; neighbours 1 B at 1.35 Å, 1 V at 1.87 Å, 1 Li at 1.98 Å
O ×4 at 0.8246 0.1904 0.5105; neighbours 2 B at 1.36–1.50 Å, 1 Li at 1.92 Å
O ×4 at 0.8356 0.5470 0.8999; neighbours 2 B at 1.39 Å, 1 Li at 2.00 Å
O ×4 at 0.7511 0.5229 0.5791; neighbours 1 B at 1.36 Å, 1 V at 1.90 Å, 1 Li at 1.98 Å
O ×4 at 0.7346 0.7660 0.9839; neighbours 1 B at 1.36 Å, 1 V at 1.88 Å, 1 Li at 1.95 Å
O ×4 at 0.7209 0.0509 0.6386; neighbours 2 B at 1.36–1.48 Å, 1 Li at 1.96 Å
O ×4 at 0.6761 0.4165 0.8073; neighbours 2 B at 1.34–1.45 Å
O ×4 at 0.5880 0.1991 0.9605; neighbours 2 B at 1.40 Å, 1 Li at 2.04 Å
O ×4 at 0.5063 0.6551 0.9626; neighbours 2 B at 1.34–1.44 Å
Volume 191.3 Å³ per formula unit, formation energy -2.635 eV/atom

K2Ta3Cl9
Space group C2/m (No. 12), 56 atoms in the conventional cell
Cell: a = 9.954 Å, b = 16.417 Å, c = 9.352 Å, β = 115.10 °
K ×8 at 0.1066 0.3383 0.8194; neighbours 10 Cl at 2.98–3.93 Å
Ta ×4 at 0.3815 0.5000 0.6330; neighbours 5 Cl at 2.46–2.55 Å, 4 Ta at 2.88 Å
Ta ×8 at 0.3639 0.5877 0.3578; neighbours 5 Cl at 2.45–2.59 Å, 4 Ta at 2.88 Å
Cl ×4 at 0.0000 0.7900 0.5000; neighbours 2 Ta at 2.47 Å, 2 K at 3.43 Å
Cl ×8 at 0.8088 0.6986 0.8252; neighbours 1 Ta at 2.59 Å, 3 K at 3.04–3.12 Å
Cl ×4 at 0.7675 0.5000 0.2029; neighbours 1 Ta at 2.55 Å, 2 K at 2.98 Å
Cl ×8 at 0.1967 0.3942 0.4891; neighbours 2 Ta at 2.47 Å, 2 K at 3.30–3.68 Å
Cl ×4 at 0.8271 0.5000 0.8372; neighbours 2 Ta at 2.46 Å, 2 K at 3.90 Å
Cl ×8 at 0.9789 0.1051 0.1744; neighbours 2 Ta at 2.45 Å, 2 K at 3.90–3.93 Å
Volume 346.0 Å³ per formula unit, formation energy -1.727 eV/atom

Os3C12I2O12
Space group P2_1/c (No. 14), 58 atoms in the conventional cell
Cell: a = 9.175 Å, b = 11.196 Å, c = 12.478 Å, β = 126.41 °
Os ×4 at 0.7318 0.3497 0.2763; neighbours 4 C at 1.90–1.97 Å, 1 I at 2.77 Å
Os ×2 at 0.0000 0.5000 0.5000; neighbours 4 C at 1.95 Å
C ×4 at 0.4458 0.5897 0.6962; neighbours 1 O at 1.13 Å, 1 Os at 1.97 Å
C ×4 at 0.9449 0.2908 0.2920; neighbours 1 O at 1.14 Å, 1 Os at 1.96 Å
C ×4 at 0.8469 0.8602 0.9096; neighbours 1 O at 1.14 Å, 1 Os at 1.95 Å
C ×4 at 0.2989 0.5188 0.8316; neighbours 1 O at 1.14 Å, 1 Os at 1.90 Å
C ×4 at 0.8790 0.0306 0.0833; neighbours 1 O at 1.14 Å, 1 Os at 1.95 Å
C ×4 at 0.5617 0.2479 0.1277; neighbours 1 O at 1.14 Å, 1 Os at 1.93 Å
I ×4 at 0.7807 0.3363 0.9413; neighbours 1 Os at 2.77 Å
O ×4 at 0.1903 0.5474 0.3666; neighbours 1 C at 1.14 Å
O ×4 at 0.2448 0.2801 0.6458; neighbours 1 C at 1.14 Å
O ×4 at 0.4621 0.3111 0.5390; neighbours 1 C at 1.14 Å
O ×4 at 0.4559 0.4417 0.3248; neighbours 1 C at 1.13 Å
O ×4 at 0.3187 0.0597 0.3975; neighbours 1 C at 1.14 Å
O ×4 at 0.0709 0.2564 0.3049; neighbours 1 C at 1.14 Å
Volume 515.8 Å³ per formula unit, formation energy -0.715 eV/atom

Hg3NO5
Space group P2_1/c (No. 14), 72 atoms in the conventional cell
Cell: a = 6.466 Å, b = 9.908 Å, c = 17.977 Å, β = 90.08 °
Hg ×4 at 0.5816 0.4360 0.5856; neighbours 4 O at 1.99–2.76 Å
Hg ×4 at 0.0809 0.0645 0.4146; neighbours 4 O at 1.99–2.76 Å
Hg ×4 at 0.4896 0.8702 0.4994; neighbours 1 O at 2.08 Å, 1 Hg at 2.58 Å
Hg ×4 at 0.9928 0.6299 0.5008; neighbours 1 O at 2.08 Å, 1 Hg at 2.58 Å
Hg ×4 at 0.9283 0.5238 0.7393; neighbours 5 O at 2.05–2.71 Å
Hg ×4 at 0.4284 0.9764 0.2610; neighbours 5 O at 2.05–2.70 Å
N ×4 at 0.8124 0.7847 0.8226; neighbours 3 O at 1.23–1.27 Å
N ×4 at 0.3122 0.7156 0.1779; neighbours 3 O at 1.23–1.27 Å
O ×4 at 0.9208 0.7743 0.7649; neighbours 1 N at 1.26 Å, 2 Hg at 2.52–2.66 Å
O ×4 at 0.4200 0.7258 0.2358; neighbours 1 N at 1.26 Å, 2 Hg at 2.52–2.66 Å
O ×4 at 0.6928 0.3978 0.8545; neighbours 1 N at 1.27 Å, 2 Hg at 2.70–2.76 Å
O ×4 at 0.1937 0.1017 0.1454; neighbours 1 N at 1.27 Å, 2 Hg at 2.71–2.76 Å
O ×4 at 0.7133 0.6878 0.8469; neighbours 1 N at 1.23 Å
O ×4 at 0.2124 0.8122 0.1536; neighbours 1 N at 1.23 Å
O ×4 at 0.6584 0.5370 0.6803; neighbours 3 Hg at 2.03–2.08 Å
O ×4 at 0.1589 0.9639 0.3200; neighbours 3 Hg at 2.03–2.08 Å
O ×4 at 0.4965 0.8390 0.0072; neighbours 3 Hg at 1.99–2.69 Å
O ×4 at 0.0013 0.6610 0.9930; neighbours 3 Hg at 1.99–2.69 Å
Volume 144.0 Å³ per formula unit, formation energy -0.330 eV/atom